Crystal structures (computed, ±0.05 eV/atom)

### ZrTiSe4
Space group P2 (No. 3), 6 atoms in the conventional cell
Cell: a = 6.049 Å, b = 3.643 Å, c = 6.323 Å, β = 90.13 °
Zr ×1 at 0.5000 0.5052 0.0000; neighbours 6 Se at 2.65–2.67 Å
Ti ×1 at 0.5000 0.9799 0.5000; neighbours 6 Se at 2.51–2.65 Å
Se ×2 at 0.2393 0.9998 0.1781; neighbours 1 Ti at 2.57 Å, 2 Zr at 2.65–2.67 Å
Se ×2 at 0.7537 0.5077 0.3448; neighbours 2 Ti at 2.51–2.65 Å, 1 Zr at 2.66 Å
Volume 139.3 Å³ per formula unit, formation energy -1.356 eV/atom

---

### Co2O3F
Space group Imma (No. 74), 24 atoms in the conventional cell
Cell: a = 5.816 Å, b = 5.979 Å, c = 6.264 Å
Co ×4 at 0.5000 0.2500 0.2751; neighbours 5 O at 1.81–1.87 Å, 1 F at 1.89 Å
Co ×4 at 0.2500 0.7500 0.2500; neighbours 4 O at 1.82–1.86 Å, 2 F at 2.02 Å
O ×4 at 0.0000 0.2500 0.9357; neighbours 3 Co at 1.81–1.86 Å
O ×8 at 0.7500 0.5540 0.7500; neighbours 3 Co at 1.82–1.87 Å
F ×4 at 0.5000 0.2500 0.9728; neighbours 3 Co at 1.89–2.02 Å
Volume 54.5 Å³ per formula unit, formation energy -1.235 eV/atom

---

### Li5Ni3Ti2O10
Space group P-1 (No. 2), 20 atoms in the conventional cell
Cell: a = 5.035 Å, b = 5.055 Å, c = 7.603 Å, α = 108.76 °, β = 101.31 °, γ = 100.60 °
Li ×2 at 0.2205 0.9033 0.3978; neighbours 6 O at 2.04–2.21 Å
Li ×2 at 0.4084 0.3038 0.7955; neighbours 6 O at 2.04–2.18 Å
Li ×1 at 0.5000 0.5000 0.5000; neighbours 6 O at 2.01–2.24 Å
Ti ×2 at 0.1072 0.7170 0.6938; neighbours 6 O at 1.84–2.07 Å, 1 Ti at 2.90 Å
Ni ×1 at 0.0000 0.5000 0.0000; neighbours 6 O at 1.89–2.14 Å
Ni ×2 at 0.6978 0.8940 0.8998; neighbours 6 O at 2.02–2.12 Å
O ×2 at 0.0489 0.0847 0.8445; neighbours 1 Ti at 1.95 Å, 3 Ni at 2.04–2.14 Å, 2 Li at 2.09–2.11 Å
O ×2 at 0.3210 0.6938 0.9427; neighbours 3 Ni at 1.93–2.12 Å, 1 Ti at 2.04 Å, 2 Li at 2.10–2.18 Å
O ×2 at 0.1374 0.3230 0.5414; neighbours 2 Ti at 1.89–2.01 Å, 4 Li at 2.01–2.21 Å
O ×2 at 0.2201 0.4884 0.2279; neighbours 2 Ni at 1.89–2.02 Å, 3 Li at 2.04–2.24 Å, 1 Ti at 2.07 Å
O ×2 at 0.4359 0.8903 0.6568; neighbours 1 Ti at 1.84 Å, 4 Li at 2.04–2.08 Å, 1 Ni at 2.04 Å
Volume 173.2 Å³ per formula unit, formation energy -2.281 eV/atom

---

### Ag3SbTe6
Space group P1 (No. 1), 10 atoms in the conventional cell
Cell: a = 3.099 Å, b = 5.997 Å, c = 14.658 Å, α = 94.78 °, β = 94.84 °, γ = 98.74 °
Ag ×1 at 0.8904 0.1148 0.5493; neighbours 4 Te at 2.75–3.02 Å, 2 Ag at 3.10 Å
Ag ×1 at 0.5441 0.5043 0.1288; neighbours 4 Te at 2.80–3.37 Å, 4 Ag at 2.86–3.10 Å, 1 Sb at 2.90 Å
Ag ×1 at 0.0604 0.6498 0.9760; neighbours 2 Te at 2.81–2.85 Å, 4 Ag at 2.86–3.10 Å, 3 Sb at 2.86–3.34 Å
Sb ×1 at 0.2992 0.2065 0.9603; neighbours 4 Ag at 2.86–3.34 Å, 2 Te at 2.91–3.27 Å, 2 Sb at 3.10 Å
Te ×1 at 0.8666 0.6102 0.5538; neighbours 2 Ag at 2.98–3.02 Å, 2 Te at 3.10 Å
Te ×1 at 0.8148 0.0663 0.3601; neighbours 1 Ag at 2.75 Å, 4 Te at 3.05–3.10 Å
Te ×1 at 0.7814 0.5566 0.3188; neighbours 1 Ag at 2.80 Å, 4 Te at 3.05–3.10 Å
Te ×1 at 0.9915 0.6584 0.7838; neighbours 1 Ag at 2.81 Å, 4 Te at 3.06–3.10 Å
Te ×1 at 0.2704 0.9847 0.1294; neighbours 4 Ag at 2.85–3.37 Å, 1 Sb at 2.91 Å, 2 Te at 3.10 Å
Te ×1 at 0.9812 0.1484 0.7398; neighbours 1 Ag at 2.77 Å, 4 Te at 3.06–3.10 Å, 1 Sb at 3.27 Å
Volume 267.0 Å³ per formula unit, formation energy 0.076 eV/atom

---

### BaLa3Mn4O10
Space group Cc (No. 9), 72 atoms in the conventional cell
Cell: a = 17.268 Å, b = 5.562 Å, c = 11.335 Å, β = 108.99 °
Ba ×4 at 0.3837 0.9942 0.1887; neighbours 9 O at 2.57–3.03 Å
La ×4 at 0.1106 0.4833 0.3147; neighbours 9 O at 2.39–3.36 Å
La ×4 at 0.1084 0.9902 0.0467; neighbours 9 O at 2.29–3.39 Å
La ×4 at 0.3877 0.4830 0.4516; neighbours 9 O at 2.33–3.40 Å
Mn ×4 at 0.4988 0.0025 0.0009; neighbours 6 O at 2.06–2.27 Å
Mn ×4 at 0.0017 0.9956 0.2519; neighbours 6 O at 1.90–2.33 Å
Mn ×4 at 0.2496 0.9668 0.3486; neighbours 4 O at 1.99–2.11 Å
Mn ×4 at 0.2481 0.4632 0.1493; neighbours 4 O at 2.01–2.11 Å
O ×4 at 0.3622 0.4944 0.1413; neighbours 2 Mn at 2.01–2.33 Å, 2 La at 2.33–3.40 Å, 2 Ba at 2.83 Å
O ×4 at 0.1390 0.0428 0.3565; neighbours 2 Mn at 1.99–2.29 Å, 4 La at 2.39–3.39 Å
O ×4 at 0.1351 0.5401 0.0342; neighbours 2 Mn at 2.01–2.27 Å, 4 La at 2.39–3.36 Å
O ×4 at 0.3661 0.0540 0.4447; neighbours 2 Mn at 2.01–2.19 Å, 2 La at 2.41–3.20 Å, 2 Ba at 2.70–3.03 Å
O ×4 at 0.2361 0.1013 0.1742; neighbours 2 Mn at 2.05 Å, 1 La at 2.29 Å, 1 Ba at 2.57 Å
O ×4 at 0.2504 0.5904 0.3259; neighbours 2 Mn at 2.11 Å, 2 La at 2.41–2.45 Å
O ×4 at 0.0166 0.2423 0.6401; neighbours 2 Mn at 1.91–2.07 Å, 3 La at 2.53–2.92 Å, 1 Ba at 2.92 Å
O ×4 at 0.0034 0.2441 0.8727; neighbours 2 Mn at 1.90–2.06 Å, 3 La at 2.62–2.75 Å, 1 Ba at 2.82 Å
O ×4 at 0.0163 0.2374 0.1384; neighbours 2 Mn at 1.93–2.10 Å, 3 La at 2.53–2.80 Å, 1 Ba at 2.91 Å
O ×4 at 0.4862 0.7241 0.3697; neighbours 2 Mn at 1.92–2.09 Å, 3 La at 2.56–2.82 Å, 1 Ba at 2.69 Å
Volume 257.3 Å³ per formula unit, formation energy -2.859 eV/atom

---

### K2FeH12S2O14
Space group P2_1/c (No. 14), 62 atoms in the conventional cell
Cell: a = 6.127 Å, b = 12.097 Å, c = 8.964 Å, β = 103.94 °
K ×4 at 0.1573 0.1596 0.8655; neighbours 8 O at 2.70–3.31 Å
Fe ×2 at 0.5000 0.0000 0.5000; neighbours 6 O at 2.05–2.16 Å
H ×4 at 0.1732 0.0872 0.2759; neighbours 1 O at 0.98 Å
H ×4 at 0.4966 0.8057 0.3552; neighbours 1 O at 0.98 Å
H ×4 at 0.4252 0.6038 0.7286; neighbours 1 O at 0.98 Å
H ×4 at 0.5980 0.6232 0.2579; neighbours 1 O at 0.98 Å
H ×4 at 0.1585 0.5620 0.1050; neighbours 1 O at 0.98 Å
H ×4 at 0.1636 0.6468 0.9730; neighbours 1 O at 0.98 Å
S ×4 at 0.7766 0.3677 0.5859; neighbours 4 O at 1.47 Å
O ×4 at 0.1223 0.9436 0.7869; neighbours 1 S at 1.48 Å, 1 K at 2.70 Å
O ×4 at 0.5519 0.3314 0.6006; neighbours 1 S at 1.48 Å, 1 K at 2.80 Å
O ×4 at 0.4686 0.1193 0.6725; neighbours 2 H at 0.98 Å, 1 Fe at 2.16 Å, 1 K at 2.91 Å
O ×4 at 0.1982 0.5702 0.0062; neighbours 2 H at 0.98 Å, 1 Fe at 2.05 Å
O ×4 at 0.7581 0.0749 0.9392; neighbours 1 S at 1.47 Å, 2 K at 2.87–3.31 Å
O ×4 at 0.0738 0.7707 0.9049; neighbours 1 S at 1.48 Å, 2 K at 2.83–2.89 Å
O ×4 at 0.6751 0.8868 0.6755; neighbours 2 H at 0.98 Å, 1 Fe at 2.16 Å, 1 K at 2.99 Å
Volume 322.4 Å³ per formula unit, formation energy -1.464 eV/atom